NaSnHPO4F polymorphs (computed, ±1.4 kcal/mol)

a) Pnma, 115.7 Å³ per formula unit, relative energy 0.0 kcal/mol
   Na: 4 F at 2.23–2.84 Å, 5 O at 2.39–2.59 Å
   Sn: 1 F at 2.02 Å, 4 O at 2.15–2.87 Å
   P: 4 O at 1.50–1.61 Å
   H: 1 O at 0.98 Å
   O: 1 P at 1.53 Å, 1 Sn at 2.15 Å, 2 Na at 2.45–2.59 Å
   O: 1 P at 1.50 Å, 1 Na at 2.39 Å, 2 Sn at 2.87 Å
   O: 1 H at 0.98 Å, 1 P at 1.61 Å
   F: 1 Sn at 2.02 Å, 4 Na at 2.23–2.84 Å

b) Pnma, 115.0 Å³ per formula unit, relative energy 0.6 kcal/mol
   Na: 4 F at 2.25–2.80 Å, 5 O at 2.36–2.63 Å
   Sn: 1 F at 2.02 Å, 4 O at 2.16–2.86 Å
   P: 4 O at 1.50–1.60 Å
   H: 1 O at 0.98 Å
   O: 1 P at 1.50 Å, 1 Na at 2.36 Å, 2 Sn at 2.86 Å
   O: 1 P at 1.53 Å, 1 Sn at 2.16 Å, 2 Na at 2.46–2.63 Å
   O: 1 H at 0.98 Å, 1 P at 1.60 Å
   F: 1 Sn at 2.02 Å, 4 Na at 2.25–2.80 Å

NaSr2IO6 polymorphs (±6 kJ/mol)

A) Fm-3m, 131.0 Å³ per formula unit, energy above the lowest 27.5 kJ/mol; a = 8.063 Å
   Na (0.000, 0.000, 0.000): 6 O at 2.18 Å
   Sr (0.750, 0.750, 0.750): 12 O at 2.86 Å
   I (0.000, 0.500, 0.000): 6 O at 1.86 Å
   O (0.730, 0.000, 0.000): 1 I at 1.86 Å, 1 Na at 2.18 Å, 4 Sr at 2.86 Å
B) P2_1/c, 133.8 Å³ per formula unit, energy above the lowest 0.0 kJ/mol; a = 5.724 Å, b = 5.783 Å, c = 9.906 Å, β = 125.3 °
   Na (0.500, 0.500, 0.500): 6 O at 2.27–2.30 Å
   Sr (0.757, 0.962, 0.749): 10 O at 2.53–3.27 Å
   I (0.000, 0.500, 0.000): 6 O at 1.87 Å
   O (0.143, 0.238, 0.960): 1 I at 1.87 Å, 1 Na at 2.30 Å, 3 Sr at 2.54–2.84 Å
   O (0.704, 0.520, 0.775): 1 I at 1.87 Å, 1 Na at 2.27 Å, 4 Sr at 2.53–3.27 Å
   O (0.227, 0.688, 0.966): 1 I at 1.87 Å, 1 Na at 2.28 Å, 3 Sr at 2.55–2.83 Å

NaSr2LaTi4O12 polymorphs (±13 kJ/mol)

1) P1, 232.8 Å³ per formula unit, relative energy 0.0 kJ/mol
   Na: 11 O at 2.45–2.93 Å
   Sr: 12 O at 2.54–3.03 Å
   La: 12 O at 2.51–2.96 Å
   Ti: 6 O at 1.84–2.08 Å
   O: 2 Ti at 1.84–2.08 Å, 0 to 4 Sr at 2.54–3.03 Å, 0 to 2 La at 2.51–2.96 Å, 0 to 2 Na at 2.45–2.93 Å

2) P1, 232.6 Å³ per formula unit, relative energy 1.1 kJ/mol
   Na: 11 to 12 O at 2.43–3.04 Å
   Sr: 12 O at 2.54–3.03 Å
   La: 12 O at 2.45–3.04 Å
   Ti: 6 O at 1.85–2.06 Å
   O: 2 Ti at 1.85–2.06 Å, 0 to 2 La at 2.45–3.04 Å, 0 to 2 Na at 2.43–3.04 Å, 0 to 4 Sr at 2.54–3.03 Å

3) I4/mmm, 232.5 Å³ per formula unit, relative energy 11.2 kJ/mol
   Na: 12 O at 2.74–2.76 Å
   Sr: 12 O at 2.74–2.76 Å
   La: 12 O at 2.69–2.74 Å
   Ti: 6 O at 1.92–1.95 Å
   O: 2 Ti at 1.92–1.95 Å, 0 to 4 Sr at 2.74–2.76 Å, 0 to 2 Na at 2.74–2.76 Å, 0 to 2 La at 2.69–2.74 Å

NaSr2NdTi4O12 polymorphs (±3 kcal/mol)

A) P-42m, 229.3 Å³ per formula unit, energy above the lowest 2.9 kcal/mol; a = 5.427 Å, c = 7.787 Å
   Na: 12 O at 2.55–2.94 Å
   Sr: 12 O at 2.56–3.03 Å
   Nd: 12 O at 2.45–2.91 Å
   Ti: 6 O at 1.92–1.97 Å
   O: 2 Ti at 1.92–1.97 Å, 0 to 2 Na at 2.55–2.94 Å, 0 to 4 Sr at 2.56–3.03 Å, 0 to 2 Nd at 2.45–2.91 Å
B) P1, 230.4 Å³ per formula unit, energy above the lowest 0.0 kcal/mol; a = 5.467 Å, b = 5.470 Å, c = 23.114 Å, α = 90.0 °, β = 90.1 °, γ = 90.0 °
   Na: 9 to 11 O at 2.37–3.03 Å
   Sr: 12 O at 2.47–3.10 Å
   Nd: 12 O at 2.33–3.21 Å
   Ti: 6 O at 1.84–2.10 Å
   O: 2 Ti at 1.84–2.10 Å, 0 to 2 Nd at 2.33–3.21 Å, 0 to 2 Na at 2.37–3.03 Å, 0 to 4 Sr at 2.47–3.10 Å